# Relaxed crystal structures (computed, ±0.05 eV/atom)

### NaNiHP2O7
Space group P1 (No. 1), 72 atoms in the conventional cell
Cell: a = 6.430 Å, b = 6.495 Å, c = 18.088 Å, α = 86.53 °, β = 83.94 °, γ = 87.50 °
Na: neighbours 7 to 8 O at 2.26–3.04 Å
Ni: neighbours 6 O at 2.00–2.17 Å
P: neighbours 4 O at 1.49–1.63 Å
H: neighbours 1 O at 1.02–1.04 Å
O: neighbours 1 to 2 P at 1.49–1.63 Å, 0 to 2 Na at 2.26–3.04 Å, 0 to 2 Ni at 2.00–2.17 Å, 0 to 1 H at 1.02–1.04 Å
Volume 124.9 Å³ per formula unit, formation energy -2.196 eV/atom

---

### Sm5Ga3
Space group I4/mcm (No. 140), 32 atoms in the conventional cell
Cell: a = 7.756 Å, c = 13.995 Å
Sm ×4 at 0.5000 0.5000 0.0000; neighbours 6 Ga at 3.09–3.50 Å, 8 Sm at 3.56 Å
Sm ×16 at 0.6714 0.1714 0.3504; neighbours 5 Ga at 3.10–3.20 Å, 11 Sm at 3.30–4.19 Å
Ga ×4 at 0.0000 0.0000 0.2500; neighbours 10 Sm at 3.20–3.50 Å
Ga ×8 at 0.3800 0.8800 0.0000; neighbours 1 Ga at 2.63 Å, 8 Sm at 3.09–3.11 Å
Volume 210.5 Å³ per formula unit, formation energy -0.554 eV/atom
Same arrangement of atoms: Pr5Si3, Ca5Hg3, Yb5Ag3, Ta5Si3